## Relaxed crystal structures (computed, machine-learned potential, ±0.05 eV per atom)

### DyB4
Space group P4/mbm (No. 127), 20 atoms in the conventional cell
Cell: a = 7.072 Å, c = 3.997 Å
Dy ×4 at 0.1825 0.6825 0.0000; neighbours 18 B at 2.71–3.05 Å, 7 Dy at 3.65–4.00 Å
B ×8 at 0.9617 0.8235 0.5000; neighbours 5 B at 1.71–1.81 Å, 4 Dy at 2.73–2.81 Å
B ×4 at 0.5000 0.5000 0.2025; neighbours 5 B at 1.62–1.75 Å, 4 Dy at 2.71 Å
B ×4 at 0.5869 0.0869 0.5000; neighbours 3 B at 1.71–1.74 Å, 6 Dy at 2.84–3.05 Å
Volume 50.0 Å³ per formula unit, formation energy −3.19 eV per formula unit
Same arrangement of atoms: TbB4, GdB4, NpB4, NdB4

### Dy2Fe14B
Space group P4_2/mnm (No. 136), 68 atoms in the conventional cell
Cell: a = 8.694 Å, c = 11.935 Å
Dy ×4 at 0.3558 0.6442 0.0000; neighbours 1 B at 2.83 Å, 16 Fe at 3.02–3.34 Å, 3 Dy at 3.55–3.75 Å
Dy ×4 at 0.2312 0.2312 0.0000; neighbours 16 Fe at 3.00–3.18 Å, 2 B at 3.23 Å, 2 Dy at 3.75 Å
Fe ×4 at 0.0000 0.5000 0.0000; neighbours 8 Fe at 2.44–2.54 Å, 4 Dy at 3.08–3.34 Å
Fe ×4 at 0.0000 0.0000 0.8842; neighbours 2 B at 2.07 Å, 9 Fe at 2.47–2.76 Å, 2 Dy at 3.16 Å
Fe ×8 at 0.1825 0.1825 0.7540; neighbours 12 Fe at 2.61–2.76 Å, 2 Dy at 3.00–3.07 Å
Fe ×8 at 0.4025 0.4025 0.8001; neighbours 9 Fe at 2.35–2.76 Å, 3 Dy at 3.18–3.21 Å
Fe ×16 at 0.8586 0.5371 0.1742; neighbours 10 Fe at 2.35–2.63 Å, 2 Dy at 3.00–3.21 Å
Fe ×16 at 0.0662 0.7246 0.1276; neighbours 1 B at 2.07 Å, 10 Fe at 2.43–3.05 Å, 2 Dy at 3.02 Å
B ×4 at 0.1255 0.8745 0.0000; neighbours 6 Fe at 2.07 Å, 3 Dy at 2.83–3.23 Å
Volume 225.5 Å³ per formula unit, formation energy −1.14 eV per formula unit
Same arrangement of atoms: Sm2Fe14C, Nd2Co14B, Gd2Fe14B, Lu2Fe14B